## Relaxed crystal structures (computed, ±0.05 eV/atom)

YbNi3Cu2
Space group P6/mmm (No. 191), 6 atoms in the conventional cell
Cell: a = 4.902 Å, c = 3.958 Å
Yb ×1; neighbours 6 Cu at 2.83 Å, 12 Ni at 3.15 Å, 2 Yb at 3.96 Å
Cu ×2; neighbours 6 Ni at 2.43 Å, 3 Yb at 2.83 Å, 3 Cu at 2.83 Å
Ni ×3; neighbours 4 Cu at 2.43 Å, 4 Ni at 2.45 Å, 4 Yb at 3.15 Å
Volume 82.4 Å³ per formula unit, formation energy -0.152 eV/atom
Same arrangement of atoms: ThMn2Ni3, ThMn2Co3, LaPd2Ga3, CePt2Al3

Zn
Space group P6_3/mmc (No. 194), 2 atoms in the conventional cell
Cell: a = 2.656 Å, c = 4.853 Å
Zn ×2; neighbours 12 Zn at 2.66–2.87 Å
Volume 14.8 Å³ per formula unit, formation energy 0.000 eV/atom
Same arrangement of atoms: Cd, Pt

Ir3Ge7
Space group Im-3m (No. 229), 40 atoms in the conventional cell
Cell: a = 8.653 Å
Ge ×12; neighbours 4 Ir at 2.57 Å
Ge ×16; neighbours 1 Ge at 2.47 Å, 3 Ir at 2.54 Å
Ir ×12; neighbours 8 Ge at 2.54–2.57 Å, 1 Ir at 2.77 Å
Volume 161.9 Å³ per formula unit, formation energy -0.268 eV/atom
Same arrangement of atoms: Re3As7

LiNO3
Space group R-3c (No. 167), 30 atoms in the conventional cell
Cell: a = 4.643 Å, c = 14.871 Å
Li ×6; neighbours 6 O at 2.12 Å
N ×6; neighbours 3 O at 1.25 Å
O ×18; neighbours 1 N at 1.25 Å, 2 Li at 2.12 Å
Volume 46.3 Å³ per formula unit, formation energy -1.034 eV/atom
Same arrangement of atoms: CdCO3, FeCO3, CoCO3, LuBO3

* * *

## Relaxed crystal structure

### ZrCuGe
Space group Pnma (No. 62), 12 atoms in the conventional cell
Cell: a = 6.531 Å, b = 3.978 Å, c = 7.360 Å
Zr ×4 at 0.5098 0.2500 0.8043; neighbours 6 Ge at 2.79–3.34 Å, 6 Cu at 2.85–3.01 Å, 6 Zr at 3.36–3.98 Å
Cu ×4 at 0.6711 0.2500 0.4229; neighbours 4 Ge at 2.40–2.58 Å, 6 Zr at 2.85–3.01 Å, 2 Cu at 3.20 Å
Ge ×4 at 0.2774 0.2500 0.3994; neighbours 4 Cu at 2.40–2.58 Å, 6 Zr at 2.79–3.34 Å
Volume 47.8 Å³ per formula unit, formation energy -0.669 eV/atom